Relaxed crystal structures (calculated, ±0.05 eV per atom)

LiYS2
Space group P4/mmm (No. 123), 4 atoms in the conventional cell
Cell: a = 3.886 Å, c = 5.273 Å
Li ×1 at 0.5000 0.5000 0.5000; neighbours 6 S at 2.64–2.75 Å
Y ×1 at 0.0000 0.0000 0.0000; neighbours 6 S at 2.64–2.75 Å
S ×1 at 0.5000 0.5000 0.0000; neighbours 2 Li at 2.64 Å, 4 Y at 2.75 Å
S ×1 at 0.0000 0.0000 0.5000; neighbours 2 Y at 2.64 Å, 4 Li at 2.75 Å
Volume 79.6 Å³ per formula unit, formation energy −8.29 eV per formula unit
Same arrangement of atoms: CoNiO2, U2AsSe, NaPrS2, CeUN2

LiCoSiO4
Space group Pc (No. 7), 28 atoms in the conventional cell
Cell: a = 7.808 Å, b = 5.302 Å, c = 8.261 Å, β = 105.86 °
Li ×2 at 0.1347 0.8401 0.8021; neighbours 4 O at 1.88–2.08 Å
Li ×2 at 0.6287 0.3360 0.6018; neighbours 4 O at 1.87–2.03 Å
Co ×2 at 0.0285 0.3528 0.9280; neighbours 4 O at 1.82–1.91 Å
Co ×2 at 0.5064 0.8255 0.7232; neighbours 4 O at 1.85–1.87 Å
Si ×2 at 0.7484 0.1603 0.9806; neighbours 4 O at 1.63 Å
Si ×2 at 0.2620 0.3230 0.6818; neighbours 4 O at 1.61–1.64 Å
O ×2 at 0.1091 0.6655 0.0004; neighbours 1 Si at 1.64 Å, 1 Co at 1.82 Å, 1 Li at 1.94 Å
O ×2 at 0.6712 0.8772 0.9290; neighbours 1 Si at 1.63 Å, 1 Co at 1.85 Å, 1 Li at 1.92 Å
O ×2 at 0.1781 0.1971 0.8230; neighbours 1 Si at 1.63 Å, 1 Co at 1.83 Å, 1 Li at 1.92 Å
O ×2 at 0.3209 0.6149 0.7337; neighbours 1 Si at 1.64 Å, 1 Co at 1.85 Å, 1 Li at 2.08 Å
O ×2 at 0.7824 0.3099 0.8189; neighbours 1 Si at 1.64 Å, 1 Li at 1.87 Å, 1 Co at 1.90 Å
O ×2 at 0.4242 0.1514 0.6577; neighbours 1 Si at 1.61 Å, 1 Co at 1.87 Å, 1 Li at 2.03 Å
O ×2 at 0.6126 0.6948 0.5673; neighbours 1 Si at 1.63 Å, 1 Co at 1.85 Å, 1 Li at 1.92 Å
O ×2 at 0.9540 0.8241 0.5987; neighbours 1 Si at 1.64 Å, 1 Li at 1.88 Å, 1 Co at 1.91 Å
Volume 82.2 Å³ per formula unit, formation energy −15.39 eV per formula unit

Cu4PtO5
Space group P2/m (No. 10), 20 atoms in the conventional cell
Cell: a = 4.171 Å, b = 5.166 Å, c = 10.476 Å, β = 100.32 °
Cu ×1 at 0.0000 0.5000 0.5000; neighbours 4 O at 1.93 Å
Cu ×2 at 0.4097 0.5000 0.3076; neighbours 4 O at 1.92–1.94 Å
Cu ×2 at 0.8028 0.5000 0.1045; neighbours 4 O at 1.93–1.95 Å
Cu ×2 at 0.9294 0.0000 0.3011; neighbours 4 O at 1.93–1.97 Å
Cu ×1 at 0.5000 0.0000 0.5000; neighbours 4 O at 1.93 Å
Pt ×2 at 0.3099 0.0000 0.1054; neighbours 4 O at 2.01–2.03 Å
O ×4 at 0.2071 0.7491 0.4040; neighbours 4 Cu at 1.92 Å
O ×4 at 0.6178 0.7474 0.2089; neighbours 3 Cu at 1.93–1.97 Å, 1 Pt at 2.01 Å
O ×2 at 0.0000 0.7438 0.0000; neighbours 2 Cu at 1.95 Å, 2 Pt at 2.03 Å
Volume 111.0 Å³ per formula unit, formation energy −7.31 eV per formula unit

K3Nd2N9O27
Space group P4_332 (No. 212), 164 atoms in the conventional cell
Cell: a = 13.392 Å
K ×12 at 0.3750 0.3133 0.0633; neighbours 10 O at 2.76–3.12 Å
Nd ×8 at 0.5498 0.9502 0.0498; neighbours 12 O at 2.54–2.70 Å
N ×24 at 0.5982 0.5877 0.3604; neighbours 3 O at 1.23–1.26 Å
N ×12 at 0.9871 0.2629 0.6250; neighbours 3 O at 1.24–1.27 Å
O ×24 at 0.0027 0.1765 0.4193; neighbours 1 N at 1.26 Å, 1 Nd at 2.54 Å, 1 K at 3.12 Å
O ×24 at 0.4915 0.6535 0.1577; neighbours 1 N at 1.24 Å, 1 Nd at 2.70 Å, 1 K at 2.91 Å
O ×12 at 0.6956 0.8750 0.9456; neighbours 1 N at 1.27 Å, 2 Nd at 2.60 Å
O ×24 at 0.6399 0.6978 0.8103; neighbours 1 N at 1.26 Å, 1 Nd at 2.55 Å, 1 K at 2.89 Å
O ×24 at 0.9071 0.0709 0.1044; neighbours 1 N at 1.23 Å, 2 K at 2.76–2.87 Å
Volume 600.5 Å³ per formula unit, formation energy −43.20 eV per formula unit
Same arrangement of atoms: Rb3Nd2N9O27, K3Pr2N9O27, Rb3Pr2N9O27, K3Bi2N9O27

Tl2CS3
Space group C2/c (No. 15), 24 atoms in the conventional cell
Cell: a = 11.235 Å, b = 6.221 Å, c = 9.160 Å, β = 118.62 °
Tl ×8 at 0.8393 0.6826 0.8709; neighbours 7 S at 3.05–3.53 Å
C ×4 at 0.0000 0.9550 0.2500; neighbours 3 S at 1.71 Å
S ×8 at 0.1140 0.0942 0.4219; neighbours 1 C at 1.71 Å, 4 Tl at 3.08–3.28 Å
S ×4 at 0.0000 0.6786 0.2500; neighbours 1 C at 1.72 Å, 6 Tl at 3.05–3.53 Å
Volume 140.5 Å³ per formula unit, formation energy −0.38 eV per formula unit

BaCr2N2
Space group P-3m1 (No. 164), 5 atoms in the conventional cell
Cell: a = 3.363 Å, c = 6.817 Å
Ba ×1 at 0.0000 0.0000 0.5000; neighbours 6 N at 2.90 Å
Cr ×2 at 0.6667 0.3333 0.1087; neighbours 4 N at 2.00 Å, 3 Cr at 2.44 Å
N ×2 at 0.6667 0.3333 0.8153; neighbours 4 Cr at 2.00 Å, 3 Ba at 2.90 Å
Volume 66.8 Å³ per formula unit, formation energy −1.74 eV per formula unit
Same arrangement of atoms: BaFe2N2